## Relaxed crystal structures (calculated, ±0.05 eV/atom)

Be13Ho
Space group Fm-3c (No. 226), 112 atoms in the conventional cell
Cell: a = 10.141 Å
Ho ×8 at 0.7500 0.7500 0.7500; neighbours 24 Be at 2.98 Å
Be ×8 at 0.0000 0.5000 0.5000; neighbours 12 Be at 2.13 Å
Be ×96 at 0.3859 0.0000 0.6767; neighbours 10 Be at 2.13–2.31 Å, 2 Ho at 2.98 Å
Volume 130.4 Å³ per formula unit, formation energy -0.198 eV/atom
Same arrangement of atoms: Be13Nd, Be13Zr, Be13Eu, Be13Pu

KAl2Si4O11
Space group P-1 (No. 2), 36 atoms in the conventional cell
Cell: a = 5.175 Å, b = 5.239 Å, c = 26.516 Å, α = 88.16 °, β = 86.70 °, γ = 60.41 °
K ×2 at 0.8488 0.8044 0.7500; neighbours 2 O at 3.24 Å
Al ×2 at 0.1862 0.1854 0.9999; neighbours 5 O at 1.67–1.94 Å
Al ×2 at 0.1268 0.1886 0.5001; neighbours 5 O at 1.68–1.93 Å
Si ×2 at 0.1179 0.8734 0.6032; neighbours 4 O at 1.60–1.63 Å
Si ×2 at 0.5078 0.8753 0.8968; neighbours 4 O at 1.60–1.63 Å
Si ×2 at 0.1594 0.5215 0.8967; neighbours 4 O at 1.60–1.63 Å
Si ×2 at 0.8200 0.5196 0.6033; neighbours 4 O at 1.60–1.63 Å
O ×2 at 0.8423 0.7235 0.8716; neighbours 2 Si at 1.62 Å, 1 K at 3.24 Å
O ×2 at 0.9355 0.7206 0.6284; neighbours 2 Si at 1.62 Å, 1 K at 3.24 Å
O ×2 at 0.3165 0.1978 0.8723; neighbours 2 Si at 1.61 Å
O ×2 at 0.9874 0.1947 0.6276; neighbours 2 Si at 1.61 Å
O ×2 at 0.4658 0.6694 0.6123; neighbours 2 Si at 1.60 Å
O ×2 at 0.3635 0.6719 0.8876; neighbours 2 Si at 1.60 Å
O ×2 at 0.0531 0.9268 0.5434; neighbours 1 Si at 1.63 Å, 2 Al at 1.81–1.93 Å
O ×2 at 0.5207 0.9258 0.9566; neighbours 1 Si at 1.63 Å, 2 Al at 1.80–1.93 Å
O ×1 at 0.0000 0.0000 0.0000; neighbours 2 Al at 1.67 Å
O ×1 at 0.5000 0.0000 0.5000; neighbours 2 Al at 1.68 Å
O ×2 at 0.0882 0.4930 0.9566; neighbours 1 Si at 1.63 Å, 2 Al at 1.82–1.94 Å
O ×2 at 0.9182 0.4941 0.5433; neighbours 1 Si at 1.63 Å, 2 Al at 1.82–1.92 Å
Volume 312.1 Å³ per formula unit, formation energy -3.035 eV/atom

Y11Ni60C6
Space group Im-3m (No. 229), 154 atoms in the conventional cell
Cell: a = 12.428 Å
Y ×16 at 0.6680 0.6680 0.3320; neighbours 15 Ni at 2.82–2.98 Å, 4 Y at 3.53–4.18 Å
Y ×6 at 0.5000 0.5000 0.0000; neighbours 2 C at 2.58 Å, 20 Ni at 2.90–3.27 Å
Ni ×48 at 0.5926 0.8258 0.1742; neighbours 9 Ni at 2.30–2.63 Å, 3 Y at 2.93–3.27 Å
Ni ×48 at 0.8194 0.6483 0.5000; neighbours 1 C at 1.87 Å, 9 Ni at 2.45–3.01 Å, 3 Y at 2.82–2.90 Å
Ni ×12 at 0.5000 0.5000 0.3565; neighbours 1 C at 1.85 Å, 8 Ni at 2.52–2.86 Å, 4 Y at 2.97 Å
Ni ×12 at 0.0000 0.5000 0.2500; neighbours 12 Ni at 2.58–2.63 Å, 2 Y at 3.11 Å
C ×12 at 0.0000 0.0000 0.7075; neighbours 5 Ni at 1.85–1.87 Å, 1 Y at 2.58 Å
Volume 959.9 Å³ per formula unit, formation energy -0.269 eV/atom
Same arrangement of atoms: Er11Ni60C6, Tm11Ni60C6, Dy11Ni60C6, Lu11Ni60C6

K2NaYF6
Space group Fm-3m (No. 225), 40 atoms in the conventional cell
Cell: a = 8.697 Å
K ×8 at 0.2500 0.2500 0.2500; neighbours 12 F at 3.07 Å
Na ×4 at 0.0000 0.0000 0.0000; neighbours 6 F at 2.21 Å
Y ×4 at 0.5000 0.0000 0.0000; neighbours 6 F at 2.14 Å
F ×24 at 0.7461 0.0000 0.0000; neighbours 1 Y at 2.14 Å, 1 Na at 2.21 Å, 4 K at 3.07 Å
Volume 164.4 Å³ per formula unit, formation energy -3.565 eV/atom
Same arrangement of atoms: Sr2HfWO6, Ba2MnUO6, CeEu2WO6, Sr2CoHfO6

SrHo2O4
Space group Pnma (No. 62), 28 atoms in the conventional cell
Cell: a = 10.011 Å, b = 3.391 Å, c = 11.858 Å
Sr ×4 at 0.2475 0.7500 0.8504; neighbours 8 O at 2.60–2.87 Å
Ho ×4 at 0.9230 0.2500 0.8898; neighbours 6 O at 2.20–2.34 Å
Ho ×4 at 0.5774 0.7500 0.8883; neighbours 6 O at 2.24–2.31 Å
O ×4 at 0.0745 0.7500 0.4225; neighbours 3 Ho at 2.24–2.31 Å, 2 Sr at 2.60 Å
O ×4 at 0.6257 0.2500 0.5193; neighbours 3 Ho at 2.30–2.34 Å, 2 Sr at 2.60 Å
O ×4 at 0.9860 0.7500 0.7837; neighbours 3 Ho at 2.20–2.24 Å, 2 Sr at 2.73–2.87 Å
O ×4 at 0.7882 0.7500 0.3250; neighbours 3 Ho at 2.25–2.29 Å, 2 Sr at 2.71 Å
Volume 100.6 Å³ per formula unit, formation energy -3.695 eV/atom

TmCu5
Space group F-43m (No. 216), 24 atoms in the conventional cell
Cell: a = 6.965 Å
Tm ×4 at 0.7500 0.2500 0.7500; neighbours 16 Cu at 2.89–3.02 Å
Cu ×4 at 0.5000 0.5000 0.5000; neighbours 12 Cu at 2.89 Å, 4 Tm at 3.02 Å
Cu ×16 at 0.8739 0.3739 0.3739; neighbours 9 Cu at 2.44–2.89 Å, 3 Tm at 2.89 Å
Volume 84.5 Å³ per formula unit, formation energy -0.182 eV/atom
Same arrangement of atoms: LuCu5